# Coordination of Al by S alone, 323 crystal sites (computed)

neighbours  share
4           63%
6           36%
other       1%

---

# Solid-state reactions, energies at 0 K

Al2S3 + 2 YF3 -> 2 AlF3 + Y2S3   -99 ± 30 kJ/mol
3 CaO + 2 GaCl3 -> 3 CaCl2 + Ga2O3   -551 ± 20 kJ/mol
2 SrSe + ZrTe2 -> 2 SrTe + ZrSe2   -4 ± 20 kJ/mol
4 AlI3 + 3 ZrBr4 -> 4 AlBr3 + 3 ZrI4   -182 ± 20 kJ/mol
2 Na3N + Y2O3 -> 3 Na2O + 2 YN   -220 ± 40 kJ/mol
6 KF + Nd2S3 -> 3 K2S + 2 NdF3   90 ± 40 kJ/mol
6 AgF + Y2Te3 -> 3 Ag2Te + 2 YF3   -1531 ± 50 kJ/mol
2 NaI + MgCl2 -> 2 NaCl + MgI2   30 ± 5 kJ/mol

---

Al2S3 + Sc2O3 ⟶ Al2O3 + Sc2S3   -46 ± 5 kcal/mol
3 CdF2 + La2O3 ⟶ 3 CdO + 2 LaF3   -74 ± 5 kcal/mol

---

2 Al2S3 + Zr3N4 → 4 AlN + 3 ZrS2
Formation energies (kcal/mol): Al2S3 -152.5; Zr3N4 -271.7; AlN -75.2; ZrS2 -120.6.
ΔE = 4×(-75.2) + 3×(-120.6) − 2×(-152.5) − 1×(-271.7) ≈ -86 ± 13 kcal/mol

Na2S + BaF2 → 2 NaF + BaS
Formation energies (kcal/mol): Na2S -89; BaF2 -290; NaF -138; BaS -113.
ΔE = 2×(-138) + 1×(-113) − 1×(-89) − 1×(-290) = -10 ± 3 kcal/mol

Sr3N2 + 2 LaCl3 → 3 SrCl2 + 2 LaN
Formation energies (kcal/mol): Sr3N2 -68; LaCl3 -257; SrCl2 -200; LaN -65.
ΔE = 3×(-200) + 2×(-65) − 1×(-68) − 2×(-257) = -148 ± 10 kcal/mol

3 Cs2O + 2 NdF3 → 6 CsF + Nd2O3
Formation energies (kcal/mol): Cs2O -81.08; NdF3 -406.11; CsF -132.72; Nd2O3 -431.79.
ΔE = 6×(-132.72) + 1×(-431.79) − 3×(-81.08) − 2×(-406.11) ≈ -173 ± 7 kcal/mol

2 BaF2 + ZrBr4 → 2 BaBr2 + ZrF4
Formation energies (kcal/mol): BaF2 -290.1; ZrBr4 -166.6; BaBr2 -178.6; ZrF4 -458.6.
ΔE = 2×(-178.6) + 1×(-458.6) − 2×(-290.1) − 1×(-166.6) ≈ -69 ± 1.8 kcal/mol

BeCl2 + CaBr2 → BeBr2 + CaCl2
Formation energies (kcal/mol): BeCl2 -119.7; CaBr2 -160.6; BeBr2 -84.7; CaCl2 -191.4.
ΔE = 1×(-84.7) + 1×(-191.4) − 1×(-119.7) − 1×(-160.6) ≈ 4 ± 1 kcal/mol

6 KCl + Al2Se3 → 3 K2Se + 2 AlCl3
Formation energies (kcal/mol): KCl -104.42; Al2Se3 -121.53; K2Se -88.59; AlCl3 -169.86.
ΔE = 3×(-88.59) + 2×(-169.86) − 6×(-104.42) − 1×(-121.53) ≈ 143 ± 12 kcal/mol

2 ZnSe + HfBr4 → 2 ZnBr2 + HfSe2
Formation energies (kcal/mol): ZnSe -43; HfBr4 -169; ZnBr2 -77; HfSe2 -106.
ΔE = 2×(-77) + 1×(-106) − 2×(-43) − 1×(-169) = -5 ± 6 kcal/mol

4 ScI3 + 3 HfF4 → 4 ScF3 + 3 HfI4
Formation energies (kcal/mol): ScI3 -120; HfF4 -464; ScF3 -395; HfI4 -119.
ΔE = 4×(-395) + 3×(-119) − 4×(-120) − 3×(-464) = -65 ± 5 kcal/mol

3 BaSe + Nd2S3 → 3 BaS + Nd2Se3
Formation energies (kcal/mol): BaSe -110.4; Nd2S3 -279.2; BaS -113.1; Nd2Se3 -254.3.
ΔE = 3×(-113.1) + 1×(-254.3) − 3×(-110.4) − 1×(-279.2) ≈ 17 ± 8 kcal/mol

---

# Lowest-energy products of mixtures of solids, 0 K

Al2S3 + HgS -> HgAl2S4   -4 ± 4 kcal/mol
Bi2S3 + Sb2S3: no products of lower energy found
Ir2S3 + 6 Cu -> 2 Ir + 3 Cu2S   -5 ± 9 kcal/mol
USe3 + Yb2Se3: no products of lower energy found
Sm2Te3 + Sc2Te3: no products of lower energy found
3 SnBr4 + 4 Sc -> 3 Sn + 4 ScBr3   -414 ± 9 kcal/mol
LuBr3 + TbBr3: no products of lower energy found
TiBr4 + PBr3: no products of lower energy found

---

5 Al2S3 + 9 Dy2S3 = 2 Dy9Al5S21   -1.70 ± 0.9 eV
6 GeSe + OsSe2 = OsGe2 + 4 GeSe2   -0.33 ± 0.5 eV
Sm2S3 + BeS: no products of lower energy found
CuBr2 + WBr6: no products of lower energy found
CoBr2 + WBr4: no products of lower energy found
2 PbCl4 + Os = OsCl4 + 2 PbCl2   -2.75 ± 0.2 eV
LuI3 + NbI5: no products of lower energy found
Gd2Se3 + Pm2Se3: no products of lower energy found
Ce2S3 + SrS = SrCe2S4   -0.05 ± 0.16 eV
3 MnS + 2 La = 3 Mn + La2S3   -5.65 ± 0.3 eV

---

Al2S3 + IrS2: no products of lower energy found
PbTe + CdTe: no products of lower energy found
Ga2O3 + Au: no products of lower energy found

---

Al2S3 + GeS2: no products of lower energy found

2 US3 + TiS2 = TiS3 + U2S5
Formation energies (eV): US3 -5.691; TiS2 -4.245; TiS3 -4.441; U2S5 -11.196.
ΔE = 1×(-4.441) + 1×(-11.196) − 2×(-5.691) − 1×(-4.245) ≈ -0.01 ± 0.3 eV

CaBr2 + BBr3: no products of lower energy found

MgS + Pd: no products of lower energy found

SbF3 + LuF3: no products of lower energy found

2 UCl6 + 3 Mo = 3 MoCl2 + 2 UCl3
Formation energies (eV): UCl6 -11.323; Mo 0.000; MoCl2 -3.214; UCl3 -9.163.
ΔE = 3×(-3.214) + 2×(-9.163) − 2×(-11.323) − 3×(0.000) ≈ -5.32 ± 0.3 eV

Gd2S3 + 2 Eu = Gd + 2 EuS + GdS
Formation energies (eV): Gd2S3 -11.9737; Eu 0.0000; Gd 0.0000; EuS -4.9553; GdS -4.5887.
ΔE = 1×(0.0000) + 2×(-4.9553) + 1×(-4.5887) − 1×(-11.9737) − 2×(0.0000) ≈ -2.53 ± 0.2 eV

3 La2S3 + 2 Ac = Ac2S3 + 6 LaS
Formation energies (eV): La2S3 -12.4519; Ac 0.0000; Ac2S3 -12.4332; LaS -4.7732.
ΔE = 1×(-12.4332) + 6×(-4.7732) − 3×(-12.4519) − 2×(0.0000) ≈ -3.72 ± 1.5 eV